Crystal structures of TmHO2 (computed, from a machine-learned potential, ±0.6 kcal/mol)

1) Pnma, 46.5 Å³ per formula unit, relative energy 0.0 kcal/mol; a = 10.814 Å, b = 3.460 Å, c = 4.970 Å
   Tm (0.855, 0.750, 0.092): 6 O at 2.18–2.35 Å
   H (0.596, 0.750, 0.136): 1 O at 0.98 Å
   O (0.065, 0.750, 0.178): 1 H at 0.98 Å, 3 Tm at 2.30–2.35 Å
   O (0.309, 0.250, 0.162): 3 Tm at 2.18 Å
2) P2_1/c, 44.6 Å³ per formula unit, relative energy 0.4 kcal/mol; a = 5.890 Å, b = 5.418 Å, c = 5.885 Å, β = 108.3 °
   Tm (0.768, 0.486, 0.252): 6 O at 2.17–2.36 Å
   H (0.713, 0.969, 0.269): 1 O at 0.99 Å
   O (0.868, 0.141, 0.123): 3 Tm at 2.17–2.20 Å
   O (0.630, 0.864, 0.357): 1 H at 0.99 Å, 3 Tm at 2.33–2.36 Å

Tm hydrides (±0.05 eV per atom of the compound)

compound  H per Tm  formation energy per Tm (eV)  formation energy per H (eV)
TmH2      2.00      -2.27                         -1.14
TmH3      3.00      -2.69                         -0.90

2 TmH2 + H2 -> 2 TmH3: -0.84 ± 0.4 eV, or -0.42 per H

Crystal structures of TmH3O3 (±5 kJ/mol)

a) P2_1/c, 78.3 Å³ per formula unit, relative energy 29.7 kJ/mol
   Tm: 6 O at 2.15–2.28 Å
   H: 1 O at 0.96 Å
   O: 1 H at 0.96 Å, 2 Tm at 2.15–2.28 Å
b) P2_1/c, 75.6 Å³ per formula unit, relative energy 31.0 kJ/mol
   Tm: 6 O at 2.21–2.28 Å
   H: 1 O at 0.97 Å
   O: 1 H at 0.97 Å, 2 Tm at 2.21–2.28 Å
c) P6_3/m, 58.2 Å³ per formula unit, relative energy 0.0 kJ/mol
   Tm: 9 O at 2.37–2.43 Å
   H: 1 O at 0.96 Å
   O: 1 H at 0.96 Å, 3 Tm at 2.37–2.43 Å

Relaxed crystal structures (±0.05 eV per atom)

HoTmCd2
Space group Fm-3m (No. 225), 16 atoms in the conventional cell
Cell: a = 7.336 Å
Ho ×4 at 0.0000 0.0000 0.0000
Tm ×4 at 0.5000 0.0000 0.0000
Cd ×8 at 0.2500 0.7500 0.7500
Volume 98.7 Å³ per formula unit, formation energy -1.46 eV per formula unit

Sr7Cu2HgBiSbO15
Space group Pmc2_1 (No. 26), 54 atoms in the conventional cell
Cell: a = 8.853 Å, b = 11.564 Å, c = 7.639 Å
Sr ×4 at 0.2928 0.4987 0.4958
Sr ×4 at 0.2974 0.1547 0.4969
Sr ×4 at 0.2950 0.8395 0.5120
Sr ×2 at 0.0000 0.3361 0.7556
Cu ×2 at 0.5000 0.3304 0.2501
Cu ×2 at 0.5000 0.9978 0.7526
Hg ×2 at 0.0000 0.0015 0.7534
Bi ×2 at 0.0000 0.3239 0.2735
Sb ×2 at 0.5000 0.3317 0.7497
O ×4 at 0.2735 0.3334 0.7489
O ×2 at 0.5000 0.5000 0.7498
O ×2 at 0.0000 0.4739 0.4425
O ×4 at 0.2237 0.0039 0.7533
O ×2 at 0.5000 0.1653 0.7502
O ×2 at 0.5000 0.3335 0.4973
O ×2 at 0.5000 0.6671 0.5023
O ×2 at 0.5000 0.1666 0.2533
O ×2 at 0.0000 0.2097 0.4765
O ×2 at 0.0000 0.7746 0.5418
O ×4 at 0.2266 0.3467 0.2426
O ×2 at 0.5000 0.9983 0.5026
Volume 391.0 Å³ per formula unit, formation energy -60.80 eV per formula unit

Na3Sc2Ti2P5SO24
Space group P1 (No. 1), 111 atoms in the conventional cell
Cell: a = 8.645 Å, b = 8.659 Å, c = 21.798 Å, α = 89.75 °, β = 89.88 °, γ = 60.30 °
Na: neighbours 6 to 9 O at 2.27–3.04 Å
Sc: neighbours 6 O at 1.99–2.15 Å
Ti: neighbours 6 O at 1.82–2.14 Å
P: neighbours 4 O at 1.50–1.57 Å
S: neighbours 4 O at 1.46–1.47 Å
O: neighbours 0 to 1 S at 1.46–1.47 Å, 0 to 1 Ti at 1.82–2.14 Å, 0 to 1 P at 1.50–1.57 Å, 0 to 2 Na at 2.27–3.04 Å, 0 to 1 Sc at 1.99–2.15 Å
Volume 472.4 Å³ per formula unit, formation energy -104.38 eV per formula unit

MgMn6O10F2
Space group P1 (No. 1), 19 atoms in the conventional cell
Cell: a = 4.911 Å, b = 4.937 Å, c = 8.504 Å, α = 88.47 °, β = 88.83 °, γ = 79.50 °
Mg ×1 at 0.4884 0.0379 0.4952
Mn ×1 at 0.9801 0.9780 0.9894
Mn ×1 at 0.9952 0.9938 0.6771
Mn ×1 at 0.9902 0.9630 0.3192
Mn ×1 at 0.5454 0.5357 0.1594
Mn ×1 at 0.4597 0.4755 0.8323
Mn ×1 at 0.5705 0.5314 0.4980
O ×1 at 0.8583 0.8014 0.8284
O ×1 at 0.8581 0.8046 0.4988
O ×1 at 0.8421 0.7813 0.1496
O ×1 at 0.6588 0.2776 0.9986
O ×1 at 0.6478 0.2572 0.6598
O ×1 at 0.6600 0.2763 0.3364
O ×1 at 0.3198 0.7127 0.9936
O ×1 at 0.3518 0.7464 0.6576
O ×1 at 0.3758 0.7605 0.3394
O ×1 at 0.1282 0.1823 0.8262
F ×1 at 0.1257 0.2274 0.5058
F ×1 at 0.1301 0.1709 0.1567
Volume 202.7 Å³ per formula unit, formation energy -39.35 eV per formula unit